Relaxed crystal structures (calculated, machine-learned potential, ±1.5 kcal/mol per atom)

### Rb4GeO4
Space group P2_1/c (No. 14), 36 atoms in the conventional cell
Cell: a = 10.926 Å, b = 6.734 Å, c = 10.779 Å, β = 112.42 °
Rb ×4 at 0.4197 0.3159 0.7889; neighbours 5 O at 2.81–2.93 Å
Rb ×4 at 0.0686 0.0833 0.7065; neighbours 7 O at 2.76–3.54 Å
Rb ×4 at 0.3739 0.8252 0.8910; neighbours 5 O at 2.69–3.52 Å
Rb ×4 at 0.8437 0.1148 0.9258; neighbours 5 O at 2.71–3.17 Å
Ge ×4 at 0.2390 0.1271 0.4863; neighbours 4 O at 1.76–1.78 Å
O ×4 at 0.2120 0.9943 0.3363; neighbours 1 Ge at 1.77 Å, 5 Rb at 2.70–3.29 Å
O ×4 at 0.0861 0.2714 0.9741; neighbours 1 Ge at 1.76 Å, 5 Rb at 2.71–3.09 Å
O ×4 at 0.3099 0.9704 0.6291; neighbours 1 Ge at 1.78 Å, 6 Rb at 2.81–3.52 Å
O ×4 at 0.3502 0.3279 0.5032; neighbours 1 Ge at 1.78 Å, 6 Rb at 2.69–3.54 Å
Volume 183.3 Å³ per formula unit, formation energy -388 kcal/mol

### Zr3Zn3C
Space group Fd-3m (No. 227), 112 atoms in the conventional cell, origin choice 2
Cell: a = 12.176 Å
Zr ×48 at 0.6250 0.6250 0.3152; neighbours 2 C at 2.29 Å, 6 Zn at 2.93–3.12 Å, 8 Zr at 3.21–3.28 Å
Zn ×32 at 0.5443 0.5443 0.7057; neighbours 6 Zn at 2.62–2.78 Å, 6 Zr at 2.93–3.12 Å
Zn ×16 at 0.2500 0.7500 0.0000; neighbours 6 Zn at 2.62 Å, 6 Zr at 3.11 Å
C ×16 at 0.7500 0.7500 0.0000; neighbours 6 Zr at 2.29 Å
Volume 112.8 Å³ per formula unit, formation energy -89 kcal/mol
Same arrangement of atoms: Nb3Ni3C, Nb3Co3C, Hf3Zn3C, Mo3Fe3C

### NpNi5
Space group P6/mmm (No. 191), 6 atoms in the conventional cell
Cell: a = 4.828 Å, c = 3.957 Å
Np ×1 at 0.0000 0.0000 0.0000; neighbours 18 Ni at 2.79–3.12 Å, 2 Np at 3.96 Å
Ni ×3 at 0.5000 0.0000 0.5000; neighbours 8 Ni at 2.41 Å, 4 Np at 3.12 Å
Ni ×2 at 0.3333 0.6667 0.0000; neighbours 9 Ni at 2.42–2.79 Å, 3 Np at 2.79 Å
Volume 79.9 Å³ per formula unit, formation energy -33 kcal/mol
Same arrangement of atoms: LaPt5, DyRh5, DyNi5, TbNi5

### Ca2CrTiO6
Space group Pc (No. 7), 20 atoms in the conventional cell
Cell: a = 5.336 Å, b = 5.378 Å, c = 9.176 Å, β = 125.33 °
Ca ×2 at 0.2401 0.2873 0.7494; neighbours 10 O at 2.35–3.01 Å
Ca ×2 at 0.7572 0.7873 0.7502; neighbours 10 O at 2.33–3.04 Å
Ti ×2 at 0.9884 0.7416 0.4975; neighbours 6 O at 1.90–2.05 Å
Cr ×2 at 0.4928 0.7580 0.9962; neighbours 6 O at 1.83–1.96 Å
O ×2 at 0.1740 0.5359 0.9623; neighbours 1 Ti at 1.92 Å, 1 Cr at 1.95 Å, 3 Ca at 2.36–2.63 Å
O ×2 at 0.8294 0.0329 0.5387; neighbours 1 Ti at 1.92 Å, 1 Cr at 1.96 Å, 3 Ca at 2.35–2.63 Å
O ×2 at 0.2614 0.9687 0.4654; neighbours 1 Cr at 1.83 Å, 1 Ti at 2.05 Å, 3 Ca at 2.36–2.60 Å
O ×2 at 0.7480 0.4673 0.0379; neighbours 1 Ti at 1.90 Å, 1 Cr at 1.96 Å, 3 Ca at 2.36–2.64 Å
O ×2 at 0.3299 0.7340 0.7560; neighbours 1 Cr at 1.85 Å, 1 Ti at 1.99 Å, 4 Ca at 2.33–3.04 Å
O ×2 at 0.6789 0.2371 0.7464; neighbours 1 Cr at 1.90 Å, 1 Ti at 1.91 Å, 4 Ca at 2.37–2.99 Å
Volume 107.4 Å³ per formula unit, formation energy -701 kcal/mol

### TbB6
Space group Pm-3m (No. 221), 7 atoms in the conventional cell
Cell: a = 4.084 Å
Tb ×1 at 0.5000 0.5000 0.5000; neighbours 24 B at 3.00 Å, 6 Tb at 4.08 Å
B ×6 at 0.3012 0.0000 0.0000; neighbours 5 B at 1.62–1.74 Å, 4 Tb at 3.00 Å
Volume 68.1 Å³ per formula unit, formation energy -71 kcal/mol
Same arrangement of atoms: SrB6, EuB6, GdB6, CaB6

### CuNiSbS3
Space group P2_12_12_1 (No. 19), 24 atoms in the conventional cell
Cell: a = 4.829 Å, b = 7.408 Å, c = 12.459 Å
Cu ×4 at 0.5248 0.1166 0.4380; neighbours 4 S at 2.27–2.30 Å
Ni ×4 at 0.9909 0.3711 0.2493; neighbours 4 S at 2.21–2.24 Å
Sb ×4 at 0.5417 0.1287 0.1328; neighbours 4 S at 2.48–2.88 Å
S ×4 at 0.7773 0.3728 0.4074; neighbours 1 Ni at 2.22 Å, 2 Cu at 2.27–2.29 Å, 1 Sb at 2.49 Å
S ×4 at 0.2234 0.1235 0.2952; neighbours 2 Ni at 2.21–2.23 Å, 1 Cu at 2.30 Å, 1 Sb at 2.54 Å
S ×4 at 0.2027 0.3697 0.0897; neighbours 1 Ni at 2.24 Å, 1 Cu at 2.28 Å, 2 Sb at 2.48–2.88 Å
Volume 111.4 Å³ per formula unit, formation energy -56 kcal/mol

### Ba2Mg17
Space group R-3m (No. 166), 57 atoms in the conventional cell
Cell: a = 10.583 Å, c = 15.482 Å
Ba ×6 at 0.6667 0.3333 0.9955; neighbours 19 Mg at 3.71–4.08 Å, 1 Ba at 5.02 Å
Mg ×18 at 0.5002 0.0004 0.8466; neighbours 9 Mg at 3.06–3.31 Å, 3 Ba at 3.82–4.08 Å
Mg ×6 at 0.6667 0.3333 0.4314; neighbours 13 Mg at 3.04–3.45 Å, 1 Ba at 3.71 Å
Mg ×9 at 0.1667 0.3333 0.8333; neighbours 10 Mg at 3.03–3.23 Å, 2 Ba at 4.04 Å
Mg ×18 at 0.2930 0.0000 0.0000; neighbours 10 Mg at 3.03–3.45 Å, 2 Ba at 3.76 Å
Volume 500.6 Å³ per formula unit, formation energy -35 kcal/mol
Same arrangement of atoms: Pu2Zn17, U2Zn17, Ce2Zn17, Y2Zn17

### KPrCl4O4
Space group P2_1 (No. 4), 20 atoms in the conventional cell
Cell: a = 7.621 Å, b = 6.635 Å, c = 8.558 Å, β = 93.26 °
K ×2 at 0.7619 0.0016 0.8789; neighbours 5 O at 2.64–3.23 Å, 6 Cl at 3.02–3.96 Å
Pr ×2 at 0.2459 0.9999 0.4647; neighbours 2 O at 2.29 Å, 8 Cl at 2.87–3.48 Å
Cl ×2 at 0.8753 0.7901 0.2862; neighbours 1 O at 1.66 Å, 2 Pr at 3.05–3.43 Å, 2 K at 3.71–3.81 Å
Cl ×2 at 0.5939 0.2128 0.2765; neighbours 1 O at 1.66 Å, 2 Pr at 3.12–3.48 Å, 2 K at 3.52–3.96 Å
Cl ×2 at 0.0131 0.7829 0.6627; neighbours 2 Pr at 2.89 Å, 1 K at 3.10 Å
Cl ×2 at 0.5070 0.2220 0.6553; neighbours 2 Pr at 2.87–2.90 Å, 1 K at 3.02 Å
O ×2 at 0.8773 0.5495 0.9786; neighbours 1 O at 1.20 Å, 2 K at 2.96–3.23 Å
O ×2 at 0.7471 0.4526 0.9990; neighbours 1 O at 1.20 Å, 1 K at 3.17 Å
O ×2 at 0.0938 0.7907 0.2917; neighbours 1 Cl at 1.66 Å, 1 Pr at 2.29 Å, 1 K at 2.68 Å
O ×2 at 0.3770 0.1990 0.2863; neighbours 1 Cl at 1.66 Å, 1 Pr at 2.29 Å, 1 K at 2.64 Å
Volume 216.0 Å³ per formula unit, formation energy -319 kcal/mol

Relaxed crystal structure (±0.05 eV per atom)

### Rb3MnH5
Space group I4/mcm (No. 140), 36 atoms in the conventional cell
Cell: a = 7.798 Å, c = 12.023 Å
Rb ×4 at 0.5000 0.5000 0.2500; neighbours 10 H at 3.01–3.25 Å
Rb ×8 at 0.1809 0.6809 0.0000; neighbours 8 H at 2.84–3.11 Å
Mn ×4 at 0.0000 0.5000 0.2500; neighbours 4 H at 1.79 Å
H ×16 at 0.1287 0.6287 0.3407; neighbours 1 Mn at 1.79 Å, 5 Rb at 2.84–3.25 Å
H ×4 at 0.5000 0.5000 0.5000; neighbours 6 Rb at 2.86–3.01 Å
Volume 182.8 Å³ per formula unit, formation energy -1.88 eV per formula unit

Crystal structures of Rb3HS2O8 (±7 meV/atom)

a) C2, 214.1 Å³ per formula unit, energy above the lowest 0 meV/atom; a = 14.972 Å, b = 5.837 Å, c = 10.039 Å, β = 102.6 °
   Rb: 10 to 12 O at 2.81–3.68 Å
   H: 1 O at 1.03 Å
   S: 4 O at 1.45–1.57 Å
   O: 1 S at 1.45–1.57 Å, 3 to 4 Rb at 2.81–3.68 Å, 0 to 1 H at 1.03 Å
b) Cc, 213.9 Å³ per formula unit, energy above the lowest 0 meV/atom; a = 14.972 Å, b = 5.830 Å, c = 10.042 Å, β = 102.5 °
   Rb: 10 to 11 O at 2.80–3.75 Å
   H: 1 O at 1.03 Å
   S: 4 O at 1.45–1.58 Å
   O: 1 S at 1.45–1.58 Å, 3 to 4 Rb at 2.80–3.75 Å, 0 to 1 H at 1.03 Å
c) C2/m, 213.6 Å³ per formula unit, energy above the lowest 6 meV/atom; a = 19.651 Å, b = 11.512 Å, c = 8.185 Å, β = 112.7 °
   Rb: 10 to 12 O at 2.73–3.73 Å
   H: 1 O at 1.00 Å
   S: 4 O at 1.45–1.59 Å
   O: 0 to 1 H at 1.00 Å, 1 S at 1.45–1.59 Å, 2 to 4 Rb at 2.73–3.73 Å

Crystal structures of Rb3MgH5 (±1.4 kcal/mol)

A) I4/mcm, 184.6 Å³ per formula unit, energy above the lowest 0.0 kcal/mol
   Rb: 8 H at 2.83–3.11 Å
   Rb: 10 H at 3.03–3.25 Å
   Mg: 4 H at 1.84 Å
   H: 1 Mg at 1.84 Å, 5 Rb at 2.83–3.25 Å
   H: 6 Rb at 2.87–3.03 Å
B) P4/ncc, 184.3 Å³ per formula unit, energy above the lowest 0.0 kcal/mol
   Rb: 10 H at 3.04–3.26 Å
   Rb: 8 H at 2.83–3.12 Å
   Mg: 4 H at 1.84 Å
   H: 6 Rb at 2.86–3.07 Å
   H: 1 Mg at 1.84 Å, 5 Rb at 2.83–3.26 Å

Crystal structures of RbH2PO4 (±7 meV/atom)

a) P2_1/c, 104.0 Å³ per formula unit, energy above the lowest 10 meV/atom; a = 8.699 Å, b = 5.897 Å, c = 9.774 Å, β = 123.9 °
   Rb: 12 O at 2.89–3.58 Å
   P: 4 O at 1.49–1.58 Å
   H: 1 O at 0.99 Å
   O: 0 to 1 H at 0.99 Å, 1 P at 1.49–1.58 Å, 3 Rb at 2.89–3.58 Å
b) P2_1, 105.4 Å³ per formula unit, energy above the lowest 3 meV/atom; a = 7.631 Å, b = 6.135 Å, c = 9.517 Å, β = 108.8 °
   Rb: 9 to 10 O at 2.89–3.70 Å
   P: 4 O at 1.50–1.59 Å
   H: 1 O at 1.00 Å
   O: 0 to 1 H at 1.00 Å, 1 P at 1.50–1.59 Å, 2 to 3 Rb at 2.89–3.70 Å
c) P2_1/c, 105.4 Å³ per formula unit, energy above the lowest 3 meV/atom; a = 9.512 Å, b = 6.143 Å, c = 15.138 Å, β = 107.5 °
   Rb: 9 to 10 O at 2.93–3.69 Å
   P: 4 O at 1.50–1.59 Å
   H: 1 O at 1.00 Å
   O: 0 to 1 H at 1.00 Å, 1 P at 1.50–1.59 Å, 2 to 3 Rb at 2.93–3.69 Å
d) Fdd2, 104.4 Å³ per formula unit, energy above the lowest 0 meV/atom; a = 10.714 Å, b = 10.802 Å, c = 7.217 Å
   Rb: 8 O at 2.89–3.06 Å
   P: 4 O at 1.50–1.58 Å
   H: 1 O at 1.01 Å
   O: 0 to 1 H at 1.01 Å, 1 P at 1.50–1.58 Å, 2 Rb at 2.89–3.06 Å
e) P2_1, 103.9 Å³ per formula unit, energy above the lowest 6 meV/atom; a = 4.869 Å, b = 5.990 Å, c = 7.437 Å, β = 106.6 °
   Rb: 12 O at 2.89–3.54 Å
   P: 4 O at 1.50–1.58 Å
   H: 1 O at 1.00 Å
   O: 0 to 1 H at 1.00 Å, 1 P at 1.50–1.58 Å, 3 Rb at 2.89–3.54 Å
f) Cc, 104.4 Å³ per formula unit, energy above the lowest 2 meV/atom; a = 7.205 Å, b = 10.722 Å, c = 6.497 Å, β = 123.7 °
   Rb: 8 O at 2.86–3.11 Å
   P: 4 O at 1.50–1.58 Å
   H: 1 O at 1.01 Å
   O: 1 P at 1.50–1.58 Å, 2 Rb at 2.86–3.11 Å, 0 to 1 H at 1.01 Å

Relaxed crystal structure (±1.2 kcal/mol per atom)

### Rb2H3PSO8
Space group P1 (No. 1), 30 atoms in the conventional cell
Cell: a = 6.888 Å, b = 7.599 Å, c = 9.242 Å, α = 94.89 °, β = 105.56 °, γ = 91.89 °
Rb ×1 at 0.3490 0.3474 0.1836; neighbours 9 O at 2.84–3.63 Å
Rb ×1 at 0.7167 0.8413 0.2606; neighbours 7 O at 2.75–3.67 Å
Rb ×1 at 0.3249 0.0419 0.7214; neighbours 8 O at 2.81–3.44 Å
Rb ×1 at 0.5840 0.5753 0.8543; neighbours 9 O at 2.81–3.59 Å
P ×1 at 0.7991 0.2689 0.0800; neighbours 4 O at 1.50–1.63 Å
P ×1 at 0.1699 0.7755 0.0157; neighbours 4 O at 1.49–1.58 Å
H ×1 at 0.0763 0.0253 0.1078; neighbours 1 O at 1.02 Å
H ×1 at 0.9767 0.5576 0.0512; neighbours 1 O at 1.03 Å
H ×1 at 0.1104 0.1345 0.3381; neighbours 1 O at 0.99 Å
H ×1 at 0.8964 0.4344 0.2921; neighbours 1 O at 0.98 Å
H ×1 at 0.8759 0.8710 0.7905; neighbours 1 O at 1.01 Å
H ×1 at 0.1114 0.6180 0.7407; neighbours 1 O at 1.02 Å
S ×1 at 0.1701 0.6139 0.5265; neighbours 4 O at 1.45–1.59 Å
S ×1 at 0.8346 0.2319 0.6439; neighbours 2 O at 1.43 Å
O ×1 at 0.2030 0.9702 0.0921; neighbours 1 H at 1.02 Å, 1 P at 1.57 Å, 2 Rb at 2.98–3.67 Å
O ×1 at 0.3621 0.6833 0.0579; neighbours 1 P at 1.49 Å, 3 Rb at 2.81–2.90 Å
O ×1 at 0.0002 0.6929 0.0789; neighbours 1 H at 1.03 Å, 1 P at 1.58 Å, 3 Rb at 3.08–3.63 Å
O ×1 at 0.9320 0.3684 0.0016; neighbours 1 P at 1.53 Å, 2 Rb at 2.93–2.99 Å
O ×1 at 0.0201 0.7446 0.4964; neighbours 1 S at 1.45 Å, 2 Rb at 2.75–3.22 Å
O ×1 at 0.2447 0.1287 0.4097; neighbours 1 H at 0.99 Å, 2 Rb at 2.92–2.99 Å
O ×1 at 0.6454 0.3103 0.6342; neighbours 1 S at 1.44 Å, 2 Rb at 2.86–3.26 Å
O ×1 at 0.7681 0.4080 0.2145; neighbours 1 H at 0.98 Å, 1 P at 1.63 Å, 3 Rb at 2.84–3.59 Å
O ×1 at 0.1400 0.4686 0.4085; neighbours 1 S at 1.45 Å, 1 Rb at 2.93 Å
O ×1 at 0.3751 0.6916 0.5737; neighbours 1 S at 1.45 Å, 2 Rb at 2.84–2.96 Å
O ×1 at 0.7413 0.9272 0.7638; neighbours 1 H at 1.01 Å, 2 Rb at 2.96–3.11 Å
O ×1 at 0.8523 0.1301 0.5106; neighbours 1 S at 1.43 Å, 2 Rb at 2.98–3.44 Å
O ×1 at 0.0859 0.7799 0.8451; neighbours 1 P at 1.53 Å, 1 Rb at 3.03 Å
O ×1 at 0.1366 0.5208 0.6661; neighbours 1 H at 1.02 Å, 1 S at 1.59 Å, 1 Rb at 3.10 Å
O ×1 at 0.5883 0.2218 0.9827; neighbours 1 P at 1.50 Å, 3 Rb at 2.81–3.02 Å
O ×1 at 0.9096 0.1164 0.1575; neighbours 1 P at 1.53 Å, 2 Rb at 2.81–3.39 Å
Volume 231.7 Å³ per formula unit, formation energy -579 kcal/mol